# Crystal structure (calculated, machine-learned potential, ±0.05 eV per atom)

### Nb4Co2C
Space group Fd-3m (No. 227), 112 atoms in the conventional cell, origin choice 2
Cell: a = 11.627 Å
Nb ×16 at 0.5000 0.7500 0.2500
Nb ×48 at 0.3750 0.8750 0.6883
Co ×32 at 0.2946 0.9554 0.4554
C ×16 at 0.5000 0.7500 0.7500
Volume 98.2 Å³ per formula unit, formation energy −2.51 eV per formula unit

---

# Crystal structures (±0.03 eV/atom)

LiAl3Si9N14O2
Space group P1 (No. 1), 29 atoms in the conventional cell
Cell: a = 5.648 Å, b = 7.794 Å, c = 7.807 Å, α = 60.33 °, β = 89.84 °, γ = 89.90 °
Li ×1; neighbours 2 N at 2.09–2.47 Å
Al ×1; neighbours 2 O at 1.80–1.82 Å, 2 N at 1.80 Å
Al ×1; neighbours 3 N at 1.81–1.86 Å, 1 O at 1.86 Å
Al ×1; neighbours 3 N at 1.81–1.86 Å, 1 O at 1.85 Å
Si ×1; neighbours 3 N at 1.70–1.72 Å, 1 O at 1.72 Å
Si ×1; neighbours 4 N at 1.70–1.78 Å
Si ×1; neighbours 4 N at 1.74–1.76 Å
Si ×1; neighbours 1 O at 1.68 Å, 3 N at 1.71–1.74 Å
Si ×1; neighbours 4 N at 1.69–1.77 Å
Si ×1; neighbours 4 N at 1.71–1.76 Å
Si ×1; neighbours 4 N at 1.71–1.76 Å
Si ×1; neighbours 4 N at 1.71–1.74 Å
Si ×1; neighbours 4 N at 1.70–1.75 Å
N ×1; neighbours 3 Si at 1.72–1.75 Å
N ×1; neighbours 3 Si at 1.72–1.74 Å
N ×1; neighbours 2 Si at 1.72–1.74 Å, 1 Al at 1.86 Å, 1 Li at 2.09 Å
N ×1; neighbours 2 Si at 1.71 Å, 1 Al at 1.80 Å
N ×1; neighbours 2 Si at 1.72 Å, 1 Al at 1.83 Å, 1 Li at 2.47 Å
N ×1; neighbours 3 Si at 1.76 Å
N ×1; neighbours 3 Si at 1.74–1.77 Å
N ×1; neighbours 2 Si at 1.71–1.74 Å, 1 Al at 1.81 Å
N ×1; neighbours 3 Si at 1.73–1.76 Å
N ×1; neighbours 3 Si at 1.75–1.76 Å
N ×1; neighbours 2 Si at 1.69 Å, 1 Al at 1.81 Å
N ×1; neighbours 2 Si at 1.70 Å, 1 Al at 1.81 Å
N ×1; neighbours 2 Si at 1.70–1.71 Å, 1 Al at 1.86 Å
N ×1; neighbours 2 Si at 1.70–1.73 Å, 1 Al at 1.84 Å
O ×1; neighbours 1 Si at 1.72 Å, 2 Al at 1.82–1.85 Å
O ×1; neighbours 1 Si at 1.68 Å, 2 Al at 1.80–1.86 Å
Volume 298.6 Å³ per formula unit, formation energy −1.510 eV/atom

LiMnO4
Space group Cmcm (No. 63), 24 atoms in the conventional cell
Cell: a = 5.465 Å, b = 8.298 Å, c = 6.221 Å
Li ×4; neighbours 6 O at 2.09 Å
Mn ×4; neighbours 4 O at 1.60–1.63 Å
O ×8; neighbours 1 Mn at 1.60 Å, 1 Li at 2.09 Å
O ×8; neighbours 1 Mn at 1.63 Å, 2 Li at 2.10 Å
Volume 70.5 Å³ per formula unit, formation energy −1.389 eV/atom

Ag2S
Space group Cmcm (No. 63), 12 atoms in the conventional cell
Cell: a = 4.745 Å, b = 6.923 Å, c = 7.084 Å
Ag ×4; neighbours 2 S at 2.42 Å
Ag ×4; neighbours 3 S at 2.50–2.67 Å
S ×4; neighbours 5 Ag at 2.42–2.67 Å
Volume 58.2 Å³ per formula unit, formation energy −0.103 eV/atom

Cu3La4SeO12
Space group Im-3m (No. 229), 40 atoms in the conventional cell
Cell: a = 7.750 Å
La ×8; neighbours 12 O at 2.74 Å
Cu ×6; neighbours 6 O at 1.94–2.12 Å
Se ×2; neighbours 6 O at 1.76 Å
O ×12; neighbours 2 Cu at 1.94 Å, 4 La at 2.74 Å
O ×12; neighbours 1 Se at 1.76 Å, 1 Cu at 2.12 Å, 4 La at 2.75 Å
Volume 232.8 Å³ per formula unit, formation energy −2.295 eV/atom
Same arrangement of atoms: Cu3La4TeO12, Cu3La4MoO12, Sr4Fe3MoO12, Sr4Fe3ReO12